Reactions of Ho2O3 with oxides of group 13 (computed, machine-learned potential, ±1.9 kcal/mol)

| element | reaction | reaction energy per formula unit formed (kcal/mol) | change in volume (%) |
| --- | --- | --- | --- |
| B | B2O3 + Ho2O3 ⟶ 2 HoBO3 | −20 | −2.1 |
| Al | Al2O3 + Ho2O3 ⟶ 2 HoAlO3 | −6 | −13.0 |
| Ga | Ga2O3 + Ho2O3 ⟶ 2 HoGaO3 | −4 | −13.5 |
| In | In2O3 + Ho2O3 ⟶ 2 HoInO3 | −1 | 0.0 |

---

Reactions of Ho2O3 with oxides of the 3d metals

element  reaction                   reaction energy per formula unit formed (kcal/mol)
Sc       Sc2O3 + Ho2O3 -> 2 HoScO3  0
Cr       Cr2O3 + Ho2O3 -> 2 HoCrO3  -8
Fe       Fe2O3 + Ho2O3 -> 2 HoFeO3  -5